Crystal structures of LiSnCl3 (calculated, from a machine-learned potential, ±3 kJ/mol)

1) R3m, 125.2 Å³ per formula unit, energy above the lowest 3.2 kJ/mol; a = 6.922 Å, c = 9.055 Å
   Li (0.333, 0.667, 0.555): 6 Cl at 2.43–2.60 Å
   Sn (0.333, 0.667, 0.182): 3 Cl at 2.55 Å
   Cl (0.495, 0.505, 0.365): 2 Li at 2.43–2.60 Å, 1 Sn at 2.55 Å

2) R3c, 121.1 Å³ per formula unit, energy above the lowest 0.0 kJ/mol; a = 6.877 Å, c = 17.749 Å
   Li (0.000, 0.000, 0.309): 6 Cl at 2.44–2.62 Å
   Sn (0.000, 0.000, 0.002): 6 Cl at 2.60–3.22 Å
   Cl (0.896, 0.654, 0.239): 2 Li at 2.44–2.62 Å, 2 Sn at 2.60–3.22 Å

---

Crystal structures of LiSnN (±0.5 kcal/mol)

1) P-6m2, 45.2 Å³ per formula unit, energy above the lowest 26.9 kcal/mol; a = 3.532 Å, c = 4.179 Å
   Li (0.000, 0.000, 0.500): 3 N at 2.04 Å
   Sn (0.667, 0.333, 0.000): 2 N at 2.09 Å
   N (0.667, 0.333, 0.500): 3 Li at 2.04 Å, 2 Sn at 2.09 Å
2) P6_3mc, 44.7 Å³ per formula unit, energy above the lowest 0.0 kcal/mol; a = 3.228 Å, c = 9.901 Å
   Li (0.667, 0.333, 0.732): 3 N at 2.20 Å
   Sn (0.000, 0.000, 0.499): 3 N at 2.19 Å
   N (0.333, 0.667, 0.614): 3 Sn at 2.19 Å, 3 Li at 2.20 Å
3) Pnma, 44.8 Å³ per formula unit, energy above the lowest 5.6 kcal/mol; a = 10.115 Å, b = 3.186 Å, c = 5.562 Å
   Li (0.090, 0.750, 0.994): 3 N at 2.01–2.26 Å
   Sn (0.135, 0.750, 0.526): 3 N at 2.19–2.21 Å
   N (0.466, 0.750, 0.225): 3 Li at 2.01–2.26 Å, 3 Sn at 2.19–2.21 Å

---

Crystal structures of LiSnP2O7 (±1.7 kcal/mol)

A) P1, 138.8 Å³ per formula unit, energy above the lowest 11.5 kcal/mol
   Li: 4 O at 1.82–2.36 Å
   Sn: 6 O at 2.00–2.85 Å
   P: 4 O at 1.48–1.62 Å
   O: 1 to 2 P at 1.48–1.62 Å, 0 to 1 Li at 1.82–2.36 Å, 0 to 1 Sn at 2.00–2.85 Å

B) P-1, 144.2 Å³ per formula unit, energy above the lowest 5.6 kcal/mol
   Li: 4 to 5 O at 1.78–2.42 Å
   Sn: 4 to 6 O at 1.99–2.80 Å
   P: 4 O at 1.48–1.66 Å
   O: 1 to 2 P at 1.48–1.66 Å, 0 to 1 Sn at 1.99–2.80 Å, 0 to 1 Li at 1.78–2.42 Å

C) Pc, 143.3 Å³ per formula unit, energy above the lowest 10.8 kcal/mol
   Li: 3 to 4 O at 1.77–2.13 Å
   Sn: 5 to 6 O at 2.03–2.45 Å
   P: 4 O at 1.48–1.64 Å
   O: 1 to 2 P at 1.48–1.64 Å, 0 to 1 Li at 1.77–2.13 Å, 0 to 1 Sn at 2.03–2.45 Å

D) P-1, 139.8 Å³ per formula unit, energy above the lowest 27.6 kcal/mol
   Li: 4 O at 1.97–2.03 Å
   Sn: 5 O at 2.03–2.23 Å
   P: 4 O at 1.49–1.62 Å
   O: 1 to 2 P at 1.49–1.62 Å, 0 to 1 Sn at 2.03–2.23 Å, 0 to 2 Li at 1.97–2.03 Å

E) P2_1/c, 133.9 Å³ per formula unit, energy above the lowest 12.7 kcal/mol
   Li: 4 O at 1.80–2.30 Å
   Sn: 5 O at 2.06–2.11 Å
   P: 4 O at 1.47–1.64 Å
   O: 1 to 2 P at 1.47–1.64 Å, 0 to 1 Sn at 2.06–2.11 Å, 0 to 1 Li at 1.80–2.30 Å

F) P1, 130.6 Å³ per formula unit, energy above the lowest 5.8 kcal/mol
   Li: 4 O at 1.94–2.26 Å
   Sn: 6 to 8 O at 2.00–2.89 Å
   P: 4 O at 1.48–1.63 Å
   O: 1 to 2 P at 1.48–1.63 Å, 0 to 2 Li at 1.94–2.26 Å, 0 to 2 Sn at 2.00–2.89 Å

G) Cc, 143.7 Å³ per formula unit, energy above the lowest 19.0 kcal/mol
   Li: 4 to 5 O at 1.88–2.22 Å
   Sn: 6 to 7 O at 2.00–2.88 Å
   P: 4 O at 1.47–1.62 Å
   O: 1 to 2 P at 1.47–1.62 Å, 0 to 2 Sn at 2.00–2.88 Å, 0 to 2 Li at 1.88–2.22 Å

H) P1, 142.7 Å³ per formula unit, energy above the lowest 0.0 kcal/mol
   Li: 4 O at 1.80–2.13 Å
   Sn: 6 O at 1.97–2.80 Å
   P: 4 O at 1.47–1.62 Å
   O: 1 to 2 P at 1.47–1.62 Å, 0 to 1 Sn at 1.97–2.80 Å, 0 to 1 Li at 1.80–2.13 Å

---

Crystal structures of LiSnP4O12 (±12 kJ/mol)

a) C2, 225.1 Å³ per formula unit, relative energy 23.2 kJ/mol
   Li: 6 O at 1.93–2.47 Å
   Sn: 6 O at 2.03–2.50 Å
   P: 4 O at 1.45–1.63 Å
   O: 1 to 2 P at 1.45–1.63 Å, 0 to 1 Li at 1.93–2.47 Å, 0 to 1 Sn at 2.03–2.50 Å

b) P2_1/c, 237.9 Å³ per formula unit, relative energy 152.9 kJ/mol
   Li: 3 O at 1.93–1.94 Å
   Sn: 6 O at 2.09–2.39 Å
   P: 4 O at 1.47–1.60 Å
   O: 1 to 2 P at 1.47–1.60 Å, 0 to 2 Li at 1.93–1.94 Å, 0 to 1 Sn at 2.09–2.39 Å

c) Pbcn, 256.3 Å³ per formula unit, relative energy 125.6 kJ/mol
   Li: 4 O at 1.87–2.09 Å
   Sn: 6 O at 2.17–2.22 Å
   P: 4 O at 1.46–1.60 Å
   O: 1 to 2 P at 1.46–1.60 Å, 0 to 1 Li at 1.87–2.09 Å, 0 to 1 Sn at 2.17–2.22 Å

d) P2_1/c, 223.6 Å³ per formula unit, relative energy 104.7 kJ/mol
   Li: 4 O at 1.85–2.06 Å
   Sn: 7 O at 2.07–2.94 Å
   P: 4 O at 1.46–1.60 Å
   O: 1 to 2 P at 1.46–1.60 Å, 0 to 1 Li at 1.85–2.06 Å, 0 to 1 Sn at 2.07–2.94 Å

e) P2_1, 235.7 Å³ per formula unit, relative energy 6.3 kJ/mol
   Li: 4 O at 1.82–2.20 Å
   Sn: 4 to 6 O at 1.97–2.44 Å
   P: 4 O at 1.46–1.64 Å
   O: 1 to 2 P at 1.46–1.64 Å, 0 to 1 Sn at 1.97–2.44 Å, 0 to 1 Li at 1.82–2.20 Å

f) P2_1, 259.7 Å³ per formula unit, relative energy 0.0 kJ/mol
   Li: 3 O at 1.81–1.95 Å
   Sn: 5 to 6 O at 1.99–2.83 Å
   P: 4 O at 1.46–1.61 Å
   O: 1 to 2 P at 1.46–1.61 Å, 0 to 1 Sn at 1.99–2.83 Å, 0 to 1 Li at 1.81–1.95 Å